Polymorphs of Rh2As (calculated, ±0.5 kcal/mol)

1) Fm-3m, 45.4 Å³ per formula unit, energy above the lowest 0.0 kcal/mol; a = 5.661 Å
   As (0.000, 0.500, 0.500): 8 Rh at 2.45 Å
   Rh (0.750, 0.250, 0.250): 4 As at 2.45 Å, 6 Rh at 2.83 Å

2) Pnma, 42.1 Å³ per formula unit, energy above the lowest 2.5 kcal/mol; a = 5.863 Å, b = 3.908 Å, c = 7.351 Å
   As (0.239, 0.750, 0.615): 9 Rh at 2.38–2.82 Å
   Rh (0.034, 0.750, 0.324): 5 As at 2.46–2.82 Å, 10 Rh at 2.82–3.27 Å
   Rh (0.147, 0.750, 0.930): 4 As at 2.38–2.47 Å, 8 Rh at 2.80–2.97 Å